# Mixtures of solids and their lowest-energy products at 0 K (computed)

EuF2 + Cr: no products of lower energy found
FeCl2 + CoCl2: no products of lower energy found
Na2Te + Tl: no products of lower energy found
TbBr3 + Cd: no products of lower energy found
GaCl3 + ScCl3: no products of lower energy found
CsCl + Re: no products of lower energy found